Crystal structures (computed, machine-learned potential, ±5 kJ/mol per atom)

### BaCeInNbO6
Space group F-43m (No. 216), 40 atoms in the conventional cell
Cell: a = 8.444 Å
Ba ×4; neighbours 12 O at 2.99 Å
Ce ×4; neighbours 6 O at 2.23 Å
Nb ×4; neighbours 6 O at 1.99 Å
In ×4
O ×24; neighbours 1 Nb at 1.99 Å, 1 Ce at 2.23 Å, 2 Ba at 2.99 Å
Volume 150.5 Å³ per formula unit, formation energy -2778 kJ/mol

### Nb12Al3Ga
Space group Pmmm (No. 47), 16 atoms in the conventional cell
Cell: a = 5.161 Å, b = 5.162 Å, c = 10.317 Å
Nb ×2; neighbours 10 Nb at 2.56–3.16 Å, 2 Al at 2.88 Å, 2 Ga at 2.89 Å
Nb ×2; neighbours 10 Nb at 2.56–3.16 Å, 4 Al at 2.88 Å
Nb ×2; neighbours 10 Nb at 2.58–3.16 Å, 4 Al at 2.89 Å
Nb ×2; neighbours 10 Nb at 2.55–3.16 Å, 2 Al at 2.88 Å, 2 Ga at 2.89 Å
Nb ×4; neighbours 10 Nb at 2.56–3.16 Å, 3 Al at 2.88 Å, 1 Ga at 2.89 Å
Al ×2; neighbours 12 Nb at 2.88 Å
Al ×1; neighbours 12 Nb at 2.89 Å
Ga ×1; neighbours 12 Nb at 2.89 Å
Volume 274.9 Å³ per formula unit, formation energy -306 kJ/mol

### Nd5Mo32O54
Space group P2_1/c (No. 14), 182 atoms in the conventional cell
Cell: a = 10.144 Å, b = 9.056 Å, c = 22.809 Å, β = 105.11 °
Nd ×4; neighbours 11 O at 2.32–3.23 Å
Nd ×4; neighbours 12 O at 2.38–3.25 Å
Nd ×2; neighbours 12 O at 2.54–2.75 Å
Mo ×4; neighbours 5 O at 1.97–2.13 Å, 4 Mo at 2.69–2.75 Å
Mo ×4; neighbours 6 O at 2.04–2.09 Å, 3 Mo at 2.55–2.62 Å
Mo ×4; neighbours 5 O at 2.00–2.10 Å, 5 Mo at 2.55–2.77 Å
Mo ×4; neighbours 5 O at 2.02–2.09 Å, 5 Mo at 2.68–2.75 Å
Mo ×4; neighbours 5 O at 2.03–2.07 Å, 5 Mo at 2.62–2.72 Å
Mo ×4; neighbours 5 O at 2.02–2.07 Å, 5 Mo at 2.62–2.77 Å
Mo ×4; neighbours 5 O at 2.02–2.13 Å, 5 Mo at 2.67–2.79 Å
Mo ×4; neighbours 6 O at 2.04–2.12 Å, 3 Mo at 2.55–2.68 Å
Mo ×4; neighbours 5 O at 2.01–2.13 Å, 5 Mo at 2.68–2.79 Å
Mo ×4; neighbours 5 O at 2.00–2.10 Å, 5 Mo at 2.55–2.76 Å
Mo ×4; neighbours 5 O at 2.03–2.13 Å, 5 Mo at 2.61–2.76 Å
Mo ×4; neighbours 5 O at 2.02–2.12 Å, 5 Mo at 2.58–2.77 Å
Mo ×4; neighbours 5 O at 1.95–2.13 Å, 4 Mo at 2.68–2.77 Å
Mo ×4; neighbours 5 O at 1.91–2.15 Å, 4 Mo at 2.67–2.81 Å
Mo ×4; neighbours 4 O at 2.04–2.05 Å, 7 Mo at 2.66–2.81 Å
Mo ×4; neighbours 5 O at 2.01–2.09 Å, 5 Mo at 2.58–2.81 Å
O ×4; neighbours 3 Mo at 1.95–2.09 Å, 1 Nd at 2.94 Å
O ×4; neighbours 3 Mo at 2.02–2.13 Å, 1 Nd at 2.65 Å
O ×4; neighbours 3 Mo at 2.06–2.10 Å, 2 Nd at 2.68–3.23 Å
O ×4; neighbours 3 Mo at 2.03–2.05 Å, 1 Nd at 2.38 Å
O ×4; neighbours 2 Mo at 1.95–2.03 Å, 2 Nd at 2.39–2.95 Å
O ×4; neighbours 3 Mo at 2.00–2.07 Å, 1 Nd at 2.40 Å
O ×4; neighbours 3 Mo at 1.91–2.08 Å, 1 Nd at 3.25 Å
O ×4; neighbours 3 Mo at 2.04–2.13 Å, 1 Nd at 2.52 Å
O ×4; neighbours 3 Mo at 2.00–2.07 Å, 1 Nd at 2.65 Å
O ×4; neighbours 3 Mo at 2.04–2.06 Å, 1 Nd at 2.60 Å
O ×4; neighbours 3 Mo at 2.01–2.13 Å, 1 Nd at 2.92 Å
O ×4; neighbours 3 Mo at 2.00–2.05 Å
O ×4; neighbours 3 Mo at 2.02–2.09 Å, 1 Nd at 2.56 Å
O ×4; neighbours 3 Mo at 1.97–2.12 Å, 1 Nd at 2.92 Å
O ×4; neighbours 4 Mo at 2.09–2.13 Å, 1 Nd at 2.96 Å
O ×4; neighbours 3 Mo at 2.03–2.07 Å, 1 Nd at 2.54 Å
O ×4; neighbours 3 Mo at 2.03–2.13 Å, 1 Nd at 2.52 Å
O ×4; neighbours 3 Mo at 2.02–2.07 Å, 1 Nd at 2.66 Å
O ×4; neighbours 3 Mo at 1.98–2.09 Å, 1 Nd at 2.82 Å
O ×4; neighbours 3 Mo at 2.05–2.13 Å, 1 Nd at 2.47 Å
O ×4; neighbours 3 Mo at 1.97–2.15 Å, 1 Nd at 2.82 Å
O ×4; neighbours 3 Mo at 2.03–2.06 Å, 1 Nd at 2.69 Å
O ×4; neighbours 3 Mo at 2.01–2.06 Å, 1 Nd at 2.68 Å
O ×4; neighbours 3 Mo at 2.02–2.04 Å
O ×4; neighbours 2 Mo at 2.05 Å, 2 Nd at 2.32–2.53 Å
O ×4; neighbours 4 Mo at 2.09–2.12 Å, 1 Nd at 2.75 Å
O ×4; neighbours 3 Mo at 2.05–2.12 Å, 2 Nd at 2.71–2.95 Å
Volume 1011.4 Å³ per formula unit, formation energy -18897 kJ/mol

### Ba2Zn2Cr7Ga2Sn2O22
Space group Cm (No. 8), 74 atoms in the conventional cell
Cell: a = 10.133 Å, b = 5.837 Å, c = 14.262 Å, β = 90.22 °
Ba ×2; neighbours 12 O at 2.76–3.26 Å
Ba ×2; neighbours 12 O at 2.92–3.06 Å
Zn ×2; neighbours 4 O at 1.94–2.03 Å
Zn ×2; neighbours 4 O at 1.96–1.99 Å
Cr ×2; neighbours 6 O at 1.95–2.00 Å
Cr ×2; neighbours 6 O at 1.82–1.98 Å
Cr ×4; neighbours 6 O at 1.95–2.00 Å
Cr ×4; neighbours 6 O at 1.96–2.01 Å
Cr ×2; neighbours 6 O at 1.95–1.99 Å
Ga ×2; neighbours 4 O at 1.83–1.88 Å
Ga ×2; neighbours 4 O at 1.82–1.89 Å
Sn ×2; neighbours 6 O at 2.04–2.08 Å
Sn ×2; neighbours 6 O at 2.03–2.13 Å
O ×2; neighbours 1 Ga at 1.83 Å, 1 Sn at 2.07 Å, 3 Ba at 2.78–2.92 Å
O ×2; neighbours 1 Ga at 1.82 Å, 1 Sn at 2.03 Å, 3 Ba at 2.96–3.06 Å
O ×4; neighbours 1 Ga at 1.83 Å, 1 Sn at 2.08 Å, 3 Ba at 2.76–2.93 Å
O ×4; neighbours 1 Ga at 1.82 Å, 1 Sn at 2.03 Å, 3 Ba at 2.92–2.97 Å
O ×2; neighbours 2 Cr at 1.96 Å, 1 Sn at 2.05 Å, 1 Ba at 2.93 Å
O ×2; neighbours 2 Cr at 1.96 Å, 1 Sn at 2.03 Å, 1 Ba at 3.15 Å
O ×4; neighbours 2 Cr at 1.95 Å, 1 Sn at 2.04 Å, 1 Ba at 2.94 Å
O ×4; neighbours 2 Cr at 1.82–2.01 Å, 1 Sn at 2.13 Å, 1 Ba at 3.26 Å
O ×2; neighbours 1 Zn at 1.94 Å, 3 Cr at 1.95–2.00 Å
O ×2; neighbours 1 Zn at 1.96 Å, 3 Cr at 1.98 Å
O ×4; neighbours 1 Zn at 1.94 Å, 3 Cr at 1.96–2.00 Å
O ×4; neighbours 3 Cr at 1.98 Å, 1 Zn at 1.99 Å
O ×2; neighbours 3 Cr at 1.96 Å, 1 Zn at 2.03 Å
O ×2; neighbours 1 Zn at 1.96 Å, 3 Cr at 1.98 Å
O ×2; neighbours 1 Ga at 1.88 Å, 3 Cr at 1.98 Å
O ×2; neighbours 1 Ga at 1.89 Å, 3 Cr at 1.98–1.99 Å
Volume 421.7 Å³ per formula unit, formation energy -8520 kJ/mol

### AgBaTeF
Space group P4/nmm (No. 129), 8 atoms in the conventional cell
Cell: a = 4.488 Å, c = 9.596 Å
Ba ×2; neighbours 4 F at 2.65 Å, 4 Te at 3.55 Å, 4 Ag at 4.06 Å
Ag ×2; neighbours 4 Te at 2.87 Å, 4 Ag at 3.17 Å, 4 Ba at 4.06 Å
Te ×2; neighbours 4 Ag at 2.87 Å, 4 Ba at 3.55 Å
F ×2; neighbours 4 Ba at 2.65 Å
Volume 96.7 Å³ per formula unit, formation energy -851 kJ/mol
Same arrangement of atoms: LaFeAsO, SrMnSbF, NdMnAsO, BaCdPF

### Ca2YWO5
Space group Cc (No. 9), 36 atoms in the conventional cell
Cell: a = 16.232 Å, b = 5.888 Å, c = 5.595 Å, β = 108.26 °
Ca ×4; neighbours 7 O at 2.27–2.98 Å
Ca ×4; neighbours 7 O at 2.29–3.04 Å
Y ×4; neighbours 4 O at 2.09–2.20 Å
W ×4; neighbours 6 O at 2.07–2.15 Å
O ×4; neighbours 2 Y at 2.17–2.20 Å, 2 Ca at 2.42 Å
O ×4; neighbours 1 Y at 2.09 Å, 1 W at 2.15 Å, 2 Ca at 2.27–2.47 Å
O ×4; neighbours 1 Y at 2.10 Å, 1 W at 2.15 Å, 2 Ca at 2.29–2.40 Å
O ×4; neighbours 2 W at 2.11 Å, 4 Ca at 2.36–2.98 Å
O ×4; neighbours 2 W at 2.07 Å, 4 Ca at 2.31–3.04 Å
Volume 127.0 Å³ per formula unit, formation energy -2381 kJ/mol

### Hg2N
Space group C2/m (No. 12), 12 atoms in the conventional cell
Cell: a = 10.271 Å, b = 6.589 Å, c = 3.659 Å, β = 97.75 °
Hg ×2; neighbours 2 N at 2.06 Å
Hg ×2
Hg ×4; neighbours 2 N at 2.07 Å
N ×4; neighbours 3 Hg at 2.06 Å
Volume 61.3 Å³ per formula unit, formation energy 217 kJ/mol

### Cr3Fe3SiAs2
Space group P-62m (No. 189), 9 atoms in the conventional cell
Cell: a = 5.997 Å, c = 3.642 Å
Cr ×3; neighbours 1 Si at 2.48 Å, 4 As at 2.57 Å, 6 Fe at 2.75–2.82 Å, 4 Cr at 3.13 Å
Fe ×3; neighbours 2 As at 2.32 Å, 2 Si at 2.33 Å, 2 Fe at 2.52 Å, 6 Cr at 2.75–2.82 Å
Si ×1; neighbours 6 Fe at 2.33 Å, 3 Cr at 2.48 Å
As ×2; neighbours 3 Fe at 2.32 Å, 6 Cr at 2.57 Å
Volume 113.4 Å³ per formula unit, formation energy -152 kJ/mol
Same arrangement of atoms: Cr3Fe3GeAs2